## Crystal structures (computed, ±0.05 eV/atom)

Sc2PdGa
Space group Fm-3m (No. 225), 16 atoms in the conventional cell
Cell: a = 6.630 Å
Sc ×8 at 0.7500 0.7500 0.7500
Ga ×4 at 0.0000 0.5000 0.5000
Pd ×4 at 0.0000 0.0000 0.5000
Volume 72.9 Å³ per formula unit, formation energy -0.771 eV/atom
Same arrangement of atoms: Sc2AgZn, LiLa2Al, Tm2OsZn, Er2AgZn

SmPd2Ga
Space group Pnma (No. 62), 16 atoms in the conventional cell
Cell: a = 7.384 Å, b = 7.028 Å, c = 5.641 Å
Sm ×4 at 0.9685 0.2500 0.3546
Ga ×4 at 0.6174 0.2500 0.6465
Pd ×8 at 0.8202 0.0518 0.9102
Volume 73.2 Å³ per formula unit, formation energy -0.941 eV/atom

SmPd2Ga2
Space group I4/mmm (No. 139), 10 atoms in the conventional cell
Cell: a = 4.178 Å, c = 10.443 Å
Sm ×2 at 0.0000 0.0000 0.0000
Ga ×4 at 0.0000 0.0000 0.6204
Pd ×4 at 0.5000 0.0000 0.7500
Volume 91.1 Å³ per formula unit, formation energy -0.871 eV/atom
Same arrangement of atoms: ThCo2Si2, PrCu2Ge2, EuCo2Si2, TmRh2Si2

SmPdGa3
Space group I-4m2 (No. 119), 10 atoms in the conventional cell
Cell: a = 4.127 Å, c = 10.725 Å
Sm ×2 at 0.0000 0.5000 0.2500
Ga ×4 at 0.5000 0.0000 0.3634
Ga ×2 at 0.0000 0.0000 0.5000
Pd ×2 at 0.5000 0.5000 0.5000
Volume 91.3 Å³ per formula unit, formation energy -0.777 eV/atom
Same arrangement of atoms: EuAgGa3, EuCuGa3, NdPtGa3, TbNiGa3

Tb6Pd3Ga19
Space group Cm (No. 8), 56 atoms in the conventional cell
Cell: a = 15.738 Å, b = 4.189 Å, c = 15.739 Å, β = 102.72 °
Tb ×2 at 0.7508 0.5000 0.7518
Tb ×2 at 0.7512 0.0000 0.2506
Tb ×2 at 0.9057 0.5000 0.5909
Tb ×2 at 0.9094 0.0000 0.0905
Tb ×2 at 0.5883 0.5000 0.9080
Tb ×2 at 0.5928 0.0000 0.4069
Ga ×2 at 0.6754 0.5000 0.5441
Ga ×2 at 0.6809 0.0000 0.0470
Ga ×2 at 0.8146 0.5000 0.9598
Ga ×2 at 0.8236 0.0000 0.4542
Ga ×2 at 0.9569 0.5000 0.8160
Ga ×2 at 0.9568 0.0000 0.3227
Ga ×2 at 0.5441 0.5000 0.6743
Ga ×2 at 0.5473 0.0000 0.1814
Ga ×2 at 0.7266 0.0000 0.8940
Ga ×2 at 0.7333 0.5000 0.3970
Ga ×2 at 0.7652 0.0000 0.6007
Ga ×2 at 0.7689 0.5000 0.1102
Ga ×2 at 0.6036 0.0000 0.7648
Ga ×2 at 0.6071 0.5000 0.2690
Ga ×2 at 0.8925 0.0000 0.7273
Ga ×2 at 0.8986 0.5000 0.2330
Ga ×2 at 0.5069 0.0000 0.0072
Ga ×2 at 0.9991 0.0000 0.4984
Ga ×2 at 0.8919 0.0000 0.8932
Pd ×2 at 0.8935 0.5000 0.3928
Pd ×2 at 0.6066 0.0000 0.6065
Pd ×2 at 0.6078 0.5000 0.1077
Volume 506.1 Å³ per formula unit, formation energy -0.704 eV/atom

Tb4PdGa12
Space group Im-3m (No. 229), 34 atoms in the conventional cell
Cell: a = 8.540 Å
Tb ×8 at 0.2500 0.2500 0.7500
Ga ×12 at 0.0000 0.0000 0.2953
Ga ×12 at 0.2500 0.0000 0.5000
Pd ×2 at 0.0000 0.0000 0.0000
Volume 311.5 Å³ per formula unit, formation energy -0.710 eV/atom
Same arrangement of atoms: U4FeGa12, Tb4PtGa12, Ho4NiGa12, U4PdGa12

TbPdGa2
Space group Cmcm (No. 63), 16 atoms in the conventional cell
Cell: a = 4.381 Å, b = 10.053 Å, c = 6.567 Å
Tb ×4 at 0.5000 0.9127 0.2500
Ga ×8 at 0.5000 0.6287 0.0534
Pd ×4 at 0.0000 0.7013 0.2500
Volume 72.3 Å³ per formula unit, formation energy -0.896 eV/atom

TbPd2Ga
Space group Pnma (No. 62), 16 atoms in the conventional cell
Cell: a = 7.274 Å, b = 7.044 Å, c = 5.588 Å
Tb ×4 at 0.9703 0.2500 0.8553
Ga ×4 at 0.6161 0.2500 0.1444
Pd ×8 at 0.8173 0.0513 0.4111
Volume 71.6 Å³ per formula unit, formation energy -0.955 eV/atom